## NaCaMg6 polymorphs (computed, ±1.2 kcal/mol)

A) Amm2, 209.6 Å³ per formula unit, relative energy 0.8 kcal/mol
   Na: 10 Mg at 3.30–3.44 Å, 2 Ca at 3.32 Å
   Ca: 10 Mg at 3.32–3.40 Å, 2 Na at 3.32 Å
   Mg: 8 Mg at 3.20–3.37 Å, 2 Na at 3.36–3.44 Å, 2 Ca at 3.40 Å
   Mg: 7 Mg at 3.20–3.52 Å, 2 Na at 3.33 Å, 2 Ca at 3.35 Å
   Mg: 8 Mg at 3.23–3.32 Å, 2 Ca at 3.32 Å
   Mg: 10 Mg at 3.29–3.52 Å, 2 Na at 3.30 Å
B) Amm2, 208.9 Å³ per formula unit, relative energy 0.0 kcal/mol
   Na: 10 Mg at 3.25–3.51 Å, 2 Ca at 3.33 Å
   Ca: 10 Mg at 3.33–3.41 Å, 2 Na at 3.33 Å
   Mg: 8 Mg at 3.24–3.47 Å, 2 Na at 3.30 Å, 2 Ca at 3.35–3.41 Å
   Mg: 10 Mg at 3.28–3.47 Å, 2 Ca at 3.34 Å
   Mg: 8 Mg at 3.24–3.39 Å, 2 Na at 3.25–3.51 Å, 2 Ca at 3.33 Å
   Mg: 10 Mg at 3.31–3.39 Å, 2 Na at 3.34 Å

* * *

## NaCaMgAlSi4O12 polymorphs (±7 meV/atom)

a) Pc, 269.5 Å³ per formula unit, energy above the lowest 144 meV/atom; a = 9.040 Å, b = 7.473 Å, c = 8.477 Å, β = 109.8 °
   Na: 4 O at 2.24–2.46 Å
   Ca: 6 O at 2.27–2.95 Å
   Mg: 5 O at 1.91–2.20 Å
   Al: 4 O at 1.70–1.77 Å
   Si: 4 O at 1.57–1.71 Å
   O: 0 to 2 Si at 1.57–1.71 Å, 0 to 1 Al at 1.70–1.77 Å, 0 to 2 Ca at 2.27–2.95 Å, 0 to 1 Mg at 1.91–2.20 Å, 0 to 1 Na at 2.24–2.46 Å

b) C2, 207.4 Å³ per formula unit, energy above the lowest 0 meV/atom; a = 9.532 Å, b = 8.697 Å, c = 5.234 Å, β = 107.1 °
   Na: 8 O at 2.37–2.76 Å
   Ca: 8 O at 2.35–2.66 Å
   Mg: 6 O at 2.01–2.08 Å
   Al: 6 O at 1.88–2.02 Å
   Si: 4 O at 1.58–1.67 Å
   O: 1 to 2 Si at 1.58–1.67 Å, 0 to 1 Mg at 2.01–2.08 Å, 0 to 1 Ca at 2.35–2.66 Å, 0 to 1 Al at 1.88–2.02 Å, 0 to 1 Na at 2.37–2.76 Å

c) P1, 251.9 Å³ per formula unit, energy above the lowest 195 meV/atom; a = 7.451 Å, b = 7.834 Å, c = 9.201 Å, α = 87.5 °, β = 70.0 °, γ = 86.8 °
   Na: 6 O at 2.19–2.99 Å
   Ca: 5 to 6 O at 2.28–2.72 Å
   Mg: 4 to 5 O at 1.87–2.38 Å
   Al: 4 O at 1.72–1.80 Å
   Si: 4 to 5 O at 1.57–1.78 Å
   O: 0 to 2 Si at 1.57–1.78 Å, 0 to 1 Al at 1.72–1.80 Å, 0 to 2 Ca at 2.28–2.72 Å, 0 to 2 Na at 2.19–2.99 Å, 0 to 2 Mg at 1.87–2.38 Å

* * *

## NaCaMgCrSi4O12 polymorphs (±13 kJ/mol)

A) C2, 239.2 Å³ per formula unit, relative energy 465.6 kJ/mol
   Na: 6 O at 2.34–2.52 Å
   Ca: 6 O at 2.26–2.57 Å
   Mg: 6 O at 1.98–2.40 Å
   Cr: 6 O at 1.96–2.04 Å
   Si: 4 O at 1.57–1.69 Å
   O: 1 to 2 Si at 1.57–1.69 Å, 0 to 1 Ca at 2.26–2.57 Å, 0 to 2 Mg at 1.98–2.40 Å, 0 to 1 Na at 2.34–2.52 Å, 0 to 2 Cr at 1.96–2.04 Å
B) C2, 212.0 Å³ per formula unit, relative energy 7.1 kJ/mol
   Na: 8 O at 2.33–2.79 Å
   Ca: 8 O at 2.31–2.69 Å
   Mg: 6 O at 2.00–2.12 Å
   Cr: 6 O at 1.94–2.05 Å
   Si: 4 O at 1.57–1.68 Å
   O: 1 to 2 Si at 1.57–1.68 Å, 0 to 2 Na at 2.33–2.79 Å, 0 to 2 Ca at 2.31–2.69 Å, 0 to 2 Mg at 2.00–2.12 Å, 0 to 2 Cr at 1.94–2.05 Å
C) C2, 212.0 Å³ per formula unit, relative energy 0.0 kJ/mol
   Na: 8 O at 2.36–2.77 Å
   Ca: 8 O at 2.34–2.67 Å
   Mg: 6 O at 2.01–2.08 Å
   Cr: 6 O at 1.97–2.05 Å
   Si: 4 O at 1.58–1.67 Å
   O: 1 to 2 Si at 1.58–1.67 Å, 0 to 1 Cr at 1.97–2.05 Å, 0 to 1 Mg at 2.01–2.08 Å, 0 to 1 Na at 2.36–2.77 Å, 0 to 1 Ca at 2.34–2.67 Å